# Relaxed crystal structures (calculated, ±3 kJ/mol per atom)

K2HoWPO8
Space group Ibca (No. 73), 104 atoms in the conventional cell
Cell: a = 6.862 Å, b = 12.083 Å, c = 19.618 Å
K ×16; neighbours 8 O at 2.66–3.14 Å
Ho ×8; neighbours 8 O at 2.27–2.42 Å
P ×8; neighbours 4 O at 1.53–1.55 Å
W ×8; neighbours 4 O at 1.77–1.80 Å
O ×16; neighbours 1 P at 1.53 Å, 1 Ho at 2.38 Å, 2 K at 2.68–2.73 Å
O ×16; neighbours 1 P at 1.55 Å, 2 Ho at 2.27–2.42 Å, 1 K at 3.05 Å
O ×16; neighbours 1 W at 1.77 Å, 3 K at 2.66–3.14 Å
O ×16; neighbours 1 W at 1.80 Å, 1 Ho at 2.32 Å, 2 K at 2.90–3.10 Å
Volume 203.3 Å³ per formula unit, formation energy -3572 kJ/mol

RbK2HoV2O8
Space group P-3m1 (No. 164), 14 atoms in the conventional cell
Cell: a = 5.911 Å, c = 7.583 Å
K ×2; neighbours 10 O at 2.58–3.18 Å
Rb ×1; neighbours 12 O at 3.04–3.42 Å
Ho ×1; neighbours 6 O at 2.23 Å
V ×2; neighbours 4 O at 1.65–1.74 Å
O ×2; neighbours 1 V at 1.65 Å, 1 K at 2.58 Å, 3 Rb at 3.42 Å
O ×6; neighbours 1 V at 1.74 Å, 1 Ho at 2.23 Å, 3 K at 2.96–3.18 Å, 1 Rb at 3.04 Å
Volume 229.5 Å³ per formula unit, formation energy -3709 kJ/mol
Same arrangement of atoms: RbK2EuV2O8, RbK2YV2O8, RbK2ScV2O8, RbK2LaV2O8

KHoS2O10
Space group P2_1/c (No. 14), 56 atoms in the conventional cell
Cell: a = 10.833 Å, b = 7.964 Å, c = 9.615 Å, β = 104.33 °
K ×4; neighbours 8 O at 2.58–3.19 Å
Ho ×4; neighbours 9 O at 2.23–2.89 Å
S ×4; neighbours 4 O at 1.44–1.49 Å
S ×4; neighbours 4 O at 1.45–1.49 Å
O ×4; neighbours 1 S at 1.49 Å, 1 Ho at 2.37 Å, 1 K at 2.91 Å
O ×4; neighbours 1 S at 1.49 Å, 1 Ho at 2.34 Å, 1 K at 2.88 Å
O ×4; neighbours 1 S at 1.47 Å, 1 Ho at 2.23 Å
O ×4; neighbours 1 S at 1.49 Å, 1 Ho at 2.26 Å
O ×4; neighbours 1 S at 1.45 Å, 2 K at 2.66–2.70 Å
O ×4; neighbours 1 Ho at 2.60 Å, 1 K at 2.94 Å
O ×4; neighbours 1 S at 1.44 Å, 1 K at 2.58 Å
O ×4; neighbours 1 S at 1.49 Å, 2 Ho at 2.28–2.89 Å
O ×4; neighbours 1 S at 1.48 Å, 1 Ho at 2.32 Å, 1 K at 2.97 Å
O ×4; neighbours 1 Ho at 2.62 Å, 1 K at 3.19 Å
Volume 200.9 Å³ per formula unit, formation energy -2210 kJ/mol

K2HoSbO7
Space group Cc (No. 9), 44 atoms in the conventional cell
Cell: a = 13.767 Å, b = 7.957 Å, c = 7.905 Å, β = 123.51 °
K ×4; neighbours 9 O at 2.55–3.36 Å
K ×4; neighbours 9 O at 2.61–3.46 Å
Ho ×4; neighbours 6 O at 2.18–2.31 Å
Sb ×4; neighbours 6 O at 1.91–2.02 Å
O ×4; neighbours 1 Sb at 1.97 Å, 3 K at 2.55–2.75 Å
O ×4; neighbours 1 Sb at 1.97 Å, 3 K at 2.62–2.77 Å
O ×4; neighbours 1 Sb at 1.94 Å, 1 Ho at 2.19 Å, 2 K at 2.77–3.09 Å
O ×4; neighbours 1 Sb at 2.02 Å, 1 Ho at 2.30 Å, 3 K at 3.19–3.44 Å
O ×4; neighbours 1 Sb at 2.00 Å, 1 Ho at 2.31 Å, 2 K at 3.01–3.15 Å
O ×4; neighbours 1 Sb at 1.91 Å, 1 Ho at 2.18 Å, 2 K at 2.86–2.97 Å
O ×4; neighbours 2 Ho at 2.26 Å, 3 K at 2.71–3.46 Å
Volume 180.5 Å³ per formula unit, formation energy -1644 kJ/mol

K3HoSi3O10
Space group Pnma (No. 62), 68 atoms in the conventional cell
Cell: a = 13.203 Å, b = 12.633 Å, c = 5.870 Å
K ×4; neighbours 11 O at 2.65–3.36 Å
K ×8; neighbours 10 O at 2.69–3.54 Å
Ho ×4; neighbours 6 O at 2.22–2.30 Å
Si ×8; neighbours 4 O at 1.59–1.68 Å
Si ×4; neighbours 4 O at 1.59–1.66 Å
O ×8; neighbours 1 Si at 1.68 Å, 4 K at 2.86–3.16 Å
O ×8; neighbours 1 Si at 1.59 Å, 1 Ho at 2.23 Å, 3 K at 2.70–3.11 Å
O ×8; neighbours 1 Si at 1.62 Å, 1 Ho at 2.30 Å, 3 K at 2.88–3.54 Å
O ×8; neighbours 2 Si at 1.65 Å, 2 K at 2.69–3.36 Å
O ×4; neighbours 1 Si at 1.60 Å, 1 Ho at 2.22 Å, 3 K at 2.65–3.50 Å
O ×4; neighbours 1 Si at 1.59 Å, 1 Ho at 2.22 Å, 4 K at 2.93–3.04 Å
Volume 244.8 Å³ per formula unit, formation energy -4493 kJ/mol

KHoS2
Space group R-3m (No. 166), 12 atoms in the conventional cell
Cell: a = 4.014 Å, c = 21.690 Å
K ×3; neighbours 6 S at 3.16 Å
Ho ×3; neighbours 6 S at 2.74 Å
S ×6; neighbours 3 Ho at 2.74 Å, 3 K at 3.16 Å
Volume 100.9 Å³ per formula unit, formation energy -840 kJ/mol
Same arrangement of atoms: NaVSe2, TlPrSe2, NaNbN2, NaCuO2